Relaxed crystal structures (calculated, ±0.7 kcal/mol per atom)

### Cs2AsBrCl6
Space group Fm-3m (No. 225), 40 atoms in the conventional cell
Cell: a = 10.677 Å
Cs ×8; neighbours 12 Cl at 3.79 Å, 4 Br at 4.62 Å
As ×4; neighbours 6 Cl at 2.29 Å
Br ×4; neighbours 8 Cs at 4.62 Å
Cl ×24; neighbours 1 As at 2.29 Å, 4 Cs at 3.79 Å
Volume 304.3 Å³ per formula unit, formation energy -287 kcal/mol

---

### Hg6CrAs4Br7
Space group Pa-3 (No. 205), 72 atoms in the conventional cell
Cell: a = 12.229 Å
Cr ×4; neighbours 6 Br at 2.50 Å
Hg ×24; neighbours 2 As at 2.51 Å, 5 Br at 3.18–3.42 Å
As ×8; neighbours 1 As at 2.43 Å, 3 Hg at 2.52 Å
As ×8; neighbours 1 As at 2.43 Å, 3 Hg at 2.51 Å
Br ×24; neighbours 1 Cr at 2.50 Å, 4 Hg at 3.18–3.36 Å
Br ×4; neighbours 6 Hg at 3.42 Å
Volume 457.2 Å³ per formula unit, formation energy -200 kcal/mol